# Relaxed crystal structure (calculated, from a machine-learned potential, ±3 kJ/mol per atom)

### Sr2RhF7
Space group P2_1/c (No. 14), 40 atoms in the conventional cell
Cell: a = 5.486 Å, b = 11.640 Å, c = 8.544 Å, β = 90.85 °
Sr ×4 at 0.7264 0.5591 0.1550; neighbours 9 F at 2.35–2.85 Å
Sr ×4 at 0.2683 0.7080 0.4445; neighbours 10 F at 2.31–2.96 Å
Rh ×4 at 0.8119 0.8677 0.1787; neighbours 6 F at 1.95–1.99 Å
F ×4 at 0.6049 0.3946 0.0109; neighbours 3 Sr at 2.31–2.37 Å
F ×4 at 0.6349 0.4850 0.6759; neighbours 1 Rh at 1.97 Å, 2 Sr at 2.52 Å
F ×4 at 0.8852 0.4446 0.3740; neighbours 1 Rh at 1.95 Å, 2 Sr at 2.45–2.51 Å
F ×4 at 0.0834 0.3982 0.1035; neighbours 1 Rh at 1.97 Å, 3 Sr at 2.51–2.96 Å
F ×4 at 0.2621 0.1628 0.0432; neighbours 1 Rh at 1.97 Å, 3 Sr at 2.63–2.96 Å
F ×4 at 0.0108 0.7250 0.1861; neighbours 1 Rh at 1.99 Å, 3 Sr at 2.49–2.64 Å
F ×4 at 0.5126 0.7251 0.7124; neighbours 1 Rh at 1.99 Å, 3 Sr at 2.53–2.82 Å
Volume 136.4 Å³ per formula unit, formation energy -3121 kJ/mol